# Crystal structures (computed, from a machine-learned potential, ±1.2 kcal/mol per atom)

BaSrNdNbO6
Space group P-1 (No. 2), 20 atoms in the conventional cell
Cell: a = 5.961 Å, b = 5.977 Å, c = 8.430 Å, α = 89.55 °, β = 89.55 °, γ = 89.75 °
Ba ×2; neighbours 12 O at 2.67–3.61 Å
Sr ×2; neighbours 8 O at 2.54–3.12 Å
Nd ×1; neighbours 6 O at 2.31–2.33 Å
Nd ×1; neighbours 6 O at 2.31–2.33 Å
Nb ×1; neighbours 6 O at 1.99 Å
Nb ×1; neighbours 6 O at 1.99–2.01 Å
O ×2; neighbours 1 Nb at 1.99 Å, 1 Nd at 2.31 Å, 2 Ba at 2.67–2.98 Å, 1 Sr at 2.88 Å
O ×2; neighbours 1 Nb at 2.01 Å, 1 Nd at 2.33 Å, 2 Sr at 2.56–2.98 Å, 2 Ba at 2.90–3.61 Å
O ×2; neighbours 1 Nb at 2.00 Å, 1 Nd at 2.33 Å, 2 Sr at 2.58–3.12 Å, 2 Ba at 2.84–3.54 Å
O ×2; neighbours 1 Nb at 1.99 Å, 1 Nd at 2.31 Å, 2 Ba at 2.67–2.93 Å, 1 Sr at 2.91 Å
O ×2; neighbours 1 Nb at 1.99 Å, 1 Nd at 2.32 Å, 1 Sr at 2.60 Å, 2 Ba at 2.67–3.35 Å
O ×2; neighbours 1 Nb at 2.00 Å, 1 Nd at 2.33 Å, 1 Sr at 2.54 Å, 2 Ba at 2.93–3.14 Å
Volume 150.2 Å³ per formula unit, formation energy -771 kcal/mol

---

Ti6O
Space group P-31m (No. 162), 7 atoms in the conventional cell
Cell: a = 5.107 Å, c = 4.742 Å
Ti ×6; neighbours 1 O at 2.09 Å, 3 Ti at 2.83–2.86 Å
O ×1; neighbours 6 Ti at 2.09 Å
Volume 107.1 Å³ per formula unit, formation energy -141 kcal/mol

---

Sb26O53
Space group P1 (No. 1), 79 atoms in the conventional cell
Cell: a = 4.849 Å, b = 5.393 Å, c = 39.404 Å, α = 93.18 °, β = 91.49 °, γ = 90.14 °
Sb: neighbours 3 to 6 O at 1.88–2.31 Å
O: neighbours 1 to 3 Sb at 1.88–2.31 Å, 0 to 1 O at 1.45 Å
Volume 1028.5 Å³ per formula unit, formation energy -2720 kcal/mol

---

K2LiAlH6
Space group Fm-3m (No. 225), 40 atoms in the conventional cell
Cell: a = 7.704 Å
K ×8; neighbours 12 H at 2.73 Å
Li ×4; neighbours 6 H at 2.09 Å
Al ×4; neighbours 6 H at 1.77 Å
H ×24; neighbours 1 Al at 1.77 Å, 1 Li at 2.09 Å, 4 K at 2.73 Å
Volume 114.3 Å³ per formula unit, formation energy -81 kcal/mol
Same arrangement of atoms: Cs2RbSbBr6, Cs2NaSbBr6, K2HgInBr6, Cs2InSbI6